Reactions of solids, 0 K (calculated)

Zn3N2 + 2 YBr3 -> 3 ZnBr2 + 2 YN   -0.14 ± 0.4 eV
2 CdI2 + ZrSe2 -> 2 CdSe + ZrI4   0.65 ± 0.3 eV
3 MgSe + 2 ScBr3 -> 3 MgBr2 + Sc2Se3   -1.90 ± 0.4 eV


6 RbBr + Gd2Se3 = 3 Rb2Se + 2 GdBr3
Formation energies (eV): RbBr -4.027; Gd2Se3 -10.823; Rb2Se -3.748; GdBr3 -8.402.
ΔE = 3×(-3.748) + 2×(-8.402) − 6×(-4.027) − 1×(-10.823) ≈ 6.94 ± 0.5 eV

3 Ag2Te + 2 ScN = 2 Ag3N + Sc2Te3
Formation energies (eV): Ag2Te -0.3415; ScN -4.2714; Ag3N 3.3027; Sc2Te3 -7.1563.
ΔE = 2×(3.3027) + 1×(-7.1563) − 3×(-0.3415) − 2×(-4.2714) ≈ 9.02 ± 0.4 eV

3 ZnS + 2 GaN = Zn3N2 + Ga2S3
Formation energies (eV): ZnS -2.093; GaN -1.367; Zn3N2 -0.239; Ga2S3 -4.337.
ΔE = 1×(-0.239) + 1×(-4.337) − 3×(-2.093) − 2×(-1.367) ≈ 4.44 ± 0.3 eV

Rb2S + ZnF2 = 2 RbF + ZnS
Formation energies (eV): Rb2S -3.636; ZnF2 -8.007; RbF -5.779; ZnS -2.093.
ΔE = 2×(-5.779) + 1×(-2.093) − 1×(-3.636) − 1×(-8.007) ≈ -2.01 ± 0.14 eV

Cd3N2 + 2 LuBr3 = 3 CdBr2 + 2 LuN
Formation energies (eV): Cd3N2 2.37; LuBr3 -7.96; CdBr2 -3.16; LuN -4.01.
ΔE = 3×(-3.16) + 2×(-4.01) − 1×(2.37) − 2×(-7.96) = -3.95 ± 0.4 eV

Rb2Te + Ag2S = Rb2S + Ag2Te
Formation energies (eV): Rb2Te -3.52; Ag2S -0.31; Rb2S -3.64; Ag2Te -0.34.
ΔE = 1×(-3.64) + 1×(-0.34) − 1×(-3.52) − 1×(-0.31) = -0.15 ± 0.18 eV

2 AgF + SrI2 = 2 AgI + SrF2
Formation energies (eV): AgF -2.115; SrI2 -5.885; AgI -0.646; SrF2 -12.767.
ΔE = 2×(-0.646) + 1×(-12.767) − 2×(-2.115) − 1×(-5.885) ≈ -3.94 ± 0.05 eV

BeCl2 + BaI2 = BeI2 + BaCl2
Formation energies (eV): BeCl2 -5.191; BaI2 -6.325; BeI2 -2.177; BaCl2 -8.966.
ΔE = 1×(-2.177) + 1×(-8.966) − 1×(-5.191) − 1×(-6.325) ≈ 0.37 ± 0.04 eV

2 SrCl2 + HfF4 = 2 SrF2 + HfCl4
Formation energies (eV): SrCl2 -8.6794; HfF4 -20.1182; SrF2 -12.7675; HfCl4 -10.3967.
ΔE = 2×(-12.7675) + 1×(-10.3967) − 2×(-8.6794) − 1×(-20.1182) ≈ 1.55 ± 0.08 eV

3 K2Se + 2 GaF3 = 6 KF + Ga2Se3
Formation energies (eV): K2Se -3.842; GaF3 -11.765; KF -5.888; Ga2Se3 -3.712.
ΔE = 6×(-5.888) + 1×(-3.712) − 3×(-3.842) − 2×(-11.765) ≈ -3.98 ± 0.5 eV


K2O + CdTe ⟶ K2Te + CdO   -35 ± 3 kcal/mol
4 Li3N + 3 HfSe2 ⟶ 6 Li2Se + Hf3N4   -409 ± 20 kcal/mol
6 CsF + Y2Se3 ⟶ 3 Cs2Se + 2 YF3   -48 ± 12 kcal/mol
Sc2S3 + 2 GdCl3 ⟶ 2 ScCl3 + Gd2S3   10 ± 7 kcal/mol


2 GaCl3 + Lu2O3 = Ga2O3 + 2 LuCl3   -10 ± 5 kcal/mol
6 AgBr + Ga2O3 = 3 Ag2O + 2 GaBr3   194 ± 7 kcal/mol
BeBr2 + MgCl2 = BeCl2 + MgBr2   -4 ± 1 kcal/mol
6 AgBr + Be3N2 = 2 Ag3N + 3 BeBr2   177 ± 13 kcal/mol
3 Li2Se + Ga2S3 = 3 Li2S + Ga2Se3   -5 ± 10 kcal/mol
3 K2O + 2 YF3 = 6 KF + Y2O3   -194 ± 7 kcal/mol


3 LiBr + ScN → Li3N + ScBr3   136 ± 6 kcal/mol
Al2Se3 + 2 NdBr3 → 2 AlBr3 + Nd2Se3   32 ± 9 kcal/mol
3 K2Se + Lu2Te3 → 3 K2Te + Lu2Se3   -43 ± 10 kcal/mol


3 Rb2Te + 2 GdBr3 → 6 RbBr + Gd2Te3   -5.00 ± 0.5 eV
Li2O + MgCl2 → 2 LiCl + MgO   -1.86 ± 0.1 eV
3 ZnBr2 + 2 LaN → Zn3N2 + 2 LaBr3   -2.98 ± 0.4 eV
Na2S + BaI2 → 2 NaI + BaS   -0.74 ± 0.14 eV
4 AlF3 + Zr3N4 → 4 AlN + 3 ZrF4   1.89 ± 0.8 eV
2 NaBr + Cs2S → Na2S + 2 CsBr   -1.04 ± 0.16 eV
2 KI + Cs2O → K2O + 2 CsI   -0.52 ± 0.12 eV
3 Rb2Se + 2 AlI3 → 6 RbI + Al2Se3   -8.49 ± 0.5 eV